Relaxed crystal structures (computed, from a machine-learned potential, ±5 kJ/mol per atom)

NaH3C2O4
Space group P1 (No. 1), 60 atoms in the conventional cell
Cell: a = 8.885 Å, b = 9.149 Å, c = 9.451 Å, α = 84.62 °, β = 68.16 °, γ = 70.00 °
Na ×1 at 0.6670 0.3430 0.2029; neighbours 6 O at 2.31–2.43 Å
Na ×1 at 0.3283 0.6572 0.8078; neighbours 6 O at 2.31–2.50 Å
Na ×1 at 0.3025 0.4598 0.5280; neighbours 6 O at 2.32–2.44 Å
Na ×1 at 0.6879 0.5509 0.4712; neighbours 6 O at 2.31–2.42 Å
Na ×1 at 0.6942 0.9321 0.3519; neighbours 6 O at 2.26–2.48 Å
Na ×1 at 0.3083 0.0628 0.6502; neighbours 6 O at 2.28–2.46 Å
H ×1 at 0.7242 0.2165 0.6104; neighbours 1 C at 1.10 Å
H ×1 at 0.2691 0.7832 0.3961; neighbours 1 C at 1.10 Å
H ×1 at 0.4532 0.2077 0.0520; neighbours 1 C at 1.09 Å
H ×1 at 0.5440 0.7983 0.9533; neighbours 1 C at 1.09 Å
H ×1 at 0.3925 0.9855 0.2825; neighbours 1 O at 1.03 Å
H ×1 at 0.6046 0.0158 0.7180; neighbours 1 O at 1.03 Å
H ×1 at 0.1690 0.9799 0.0929; neighbours 1 C at 1.09 Å
H ×1 at 0.8233 0.0191 0.9029; neighbours 1 C at 1.09 Å
H ×1 at 0.1577 0.3990 0.0047; neighbours 1 C at 1.11 Å
H ×1 at 0.8557 0.5945 0.9927; neighbours 1 C at 1.11 Å
H ×1 at 0.0529 0.1943 0.0032; neighbours 1 O at 1.04 Å
H ×1 at 0.9448 0.8104 0.9942; neighbours 1 O at 1.04 Å
H ×1 at 0.1485 0.6363 0.2447; neighbours 1 C at 1.10 Å
H ×1 at 0.8598 0.3626 0.7582; neighbours 1 C at 1.10 Å
H ×1 at 0.0694 0.1596 0.4251; neighbours 1 C at 1.09 Å
H ×1 at 0.9292 0.8381 0.5706; neighbours 1 C at 1.10 Å
H ×1 at 0.5236 0.4888 0.9934; neighbours 1 O at 1.07 Å
H ×1 at 0.9970 0.4839 0.4909; neighbours 1 O at 1.06 Å
C ×1 at 0.6375 0.2172 0.5518; neighbours 1 H at 1.10 Å, 2 O at 1.24–1.27 Å
C ×1 at 0.3566 0.7853 0.4527; neighbours 1 H at 1.10 Å, 2 O at 1.24–1.27 Å
C ×1 at 0.4770 0.1304 0.1425; neighbours 1 H at 1.09 Å, 2 O at 1.22–1.31 Å
C ×1 at 0.5216 0.8723 0.8604; neighbours 1 H at 1.09 Å, 2 O at 1.22–1.30 Å
C ×1 at 0.0331 0.0396 0.1586; neighbours 1 H at 1.09 Å, 2 O at 1.21–1.31 Å
C ×1 at 0.9614 0.9664 0.8408; neighbours 1 H at 1.09 Å, 2 O at 1.21–1.31 Å
C ×1 at 0.2018 0.3576 0.8852; neighbours 1 H at 1.11 Å, 2 O at 1.24–1.27 Å
C ×1 at 0.8036 0.6406 0.1116; neighbours 1 H at 1.11 Å, 2 O at 1.24–1.27 Å
C ×1 at 0.2855 0.5691 0.1885; neighbours 1 H at 1.10 Å, 2 O at 1.24–1.27 Å
C ×1 at 0.7227 0.4299 0.8069; neighbours 1 H at 1.10 Å, 2 O at 1.22–1.30 Å
C ×1 at 0.0896 0.2612 0.4572; neighbours 1 H at 1.09 Å, 2 O at 1.22–1.30 Å
C ×1 at 0.9123 0.7322 0.5426; neighbours 1 H at 1.10 Å, 2 O at 1.24–1.27 Å
O ×1 at 0.6093 0.3244 0.4640; neighbours 1 C at 1.24 Å, 3 Na at 2.33–2.44 Å
O ×1 at 0.3859 0.6809 0.5429; neighbours 1 C at 1.24 Å, 3 Na at 2.37–2.41 Å
O ×1 at 0.5762 0.1069 0.5806; neighbours 1 C at 1.27 Å, 2 Na at 2.39–2.48 Å
O ×1 at 0.4187 0.8952 0.4198; neighbours 1 C at 1.27 Å, 2 Na at 2.42–2.46 Å
O ×1 at 0.5892 0.1237 0.1898; neighbours 1 C at 1.22 Å, 2 Na at 2.36–2.39 Å
O ×1 at 0.4123 0.8740 0.8112; neighbours 1 C at 1.22 Å, 2 Na at 2.35–2.37 Å
O ×1 at 0.3739 0.0484 0.1908; neighbours 1 H at 1.03 Å, 1 C at 1.31 Å
O ×1 at 0.6221 0.9566 0.8116; neighbours 1 H at 1.03 Å, 1 C at 1.30 Å
O ×1 at 0.9543 0.9894 0.2756; neighbours 1 C at 1.21 Å, 1 Na at 2.38 Å
O ×1 at 0.0392 0.0225 0.7277; neighbours 1 C at 1.21 Å, 1 Na at 2.37 Å
O ×1 at 0.9626 0.1695 0.1008; neighbours 1 H at 1.04 Å, 1 C at 1.31 Å, 1 Na at 2.43 Å
O ×1 at 0.0352 0.8385 0.8989; neighbours 1 H at 1.04 Å, 1 C at 1.31 Å, 1 Na at 2.43 Å
O ×1 at 0.2738 0.4331 0.7831; neighbours 1 C at 1.24 Å, 2 Na at 2.31–2.33 Å
O ×1 at 0.7320 0.5648 0.2140; neighbours 1 C at 1.24 Å, 2 Na at 2.31 Å
O ×1 at 0.1731 0.2358 0.8660; neighbours 1 C at 1.27 Å, 1 Na at 2.36 Å
O ×1 at 0.8231 0.7675 0.1296; neighbours 1 C at 1.27 Å, 1 Na at 2.37 Å
O ×1 at 0.3662 0.4853 0.2656; neighbours 1 C at 1.24 Å, 2 Na at 2.34–2.40 Å
O ×1 at 0.6423 0.5080 0.7301; neighbours 1 C at 1.22 Å, 2 Na at 2.34–2.50 Å
O ×1 at 0.3492 0.5847 0.0453; neighbours 1 C at 1.27 Å, 1 Na at 2.34 Å
O ×1 at 0.6556 0.4175 0.9539; neighbours 1 H at 1.07 Å, 1 C at 1.30 Å, 1 Na at 2.42 Å
O ×1 at 0.2069 0.2499 0.4997; neighbours 1 C at 1.22 Å, 2 Na at 2.28–2.42 Å
O ×1 at 0.7912 0.7451 0.5012; neighbours 1 C at 1.24 Å, 2 Na at 2.26–2.34 Å
O ×1 at 0.9768 0.3927 0.4462; neighbours 1 H at 1.06 Å, 1 C at 1.30 Å, 1 Na at 2.41 Å
O ×1 at 0.0215 0.6042 0.5552; neighbours 1 C at 1.27 Å, 1 Na at 2.32 Å
Volume 111.6 Å³ per formula unit, formation energy -1161 kJ/mol

Dy3Sc2Al3O12
Space group Ia-3d (No. 230), 160 atoms in the conventional cell
Cell: a = 12.315 Å
Dy ×24 at 0.1250 0.0000 0.2500; neighbours 8 O at 2.35–2.44 Å
Sc ×16 at 0.0000 0.0000 0.0000; neighbours 6 O at 2.09 Å
Al ×24 at 0.3750 0.0000 0.2500; neighbours 4 O at 1.77 Å
O ×96 at 0.5933 0.6934 0.7815; neighbours 1 Al at 1.77 Å, 1 Sc at 2.09 Å, 2 Dy at 2.35–2.44 Å
Volume 233.5 Å³ per formula unit, formation energy -7369 kJ/mol
Same arrangement of atoms: Sr3Tm2Ge3O12, Ca3Cr2Si3O12, Li3Fe2Ge3O12, Na3Li3Sc2F12